# Crystal structure (computed, ±3 kJ/mol per atom)

Li4Co3O3F4
Space group I4/mmm (No. 139), 28 atoms in the conventional cell
Cell: a = 2.922 Å, c = 28.839 Å
Li ×4 at 0.0000 0.0000 0.1482; neighbours 5 F at 1.96–2.07 Å, 1 O at 2.08 Å
Li ×4 at 0.5000 0.5000 0.2168; neighbours 6 F at 1.93–2.07 Å
Co ×4 at 0.0000 0.0000 0.4254; neighbours 5 O at 2.07–2.15 Å, 1 F at 2.17 Å
Co ×2 at 0.5000 0.5000 0.5000; neighbours 6 O at 2.07–2.19 Å
O ×4 at 0.5000 0.5000 0.4241; neighbours 5 Co at 2.07–2.19 Å, 1 Li at 2.08 Å
O ×2 at 0.0000 0.0000 0.5000; neighbours 6 Co at 2.07–2.15 Å
F ×4 at 0.5000 0.5000 0.1499; neighbours 5 Li at 1.93–2.07 Å, 1 Co at 2.17 Å
F ×4 at 0.0000 0.0000 0.2163; neighbours 6 Li at 1.93–2.07 Å
Volume 123.1 Å³ per formula unit, formation energy −3128 kJ/mol